## Mixtures of solids and their lowest-energy products at 0 K (calculated)

PbS + ReS2: no products of lower energy found
PtO2 + TcO2: no products of lower energy found
Tm2S3 + B2S3: no products of lower energy found
P2S3 + 2 Ir -> S + 2 IrPS   -377 ± 20 kJ/mol

* * *

## Median bond lengths in relaxed crystals

- Pb(II)–S: neighbours 6, average length, median 2.96 Å, average length, middle 80% 2.93–2.99 Å, crystals 6, example SrPbS2
- Pb(II)–S: neighbours 8, average length, median 3.06 Å, average length, middle 80% 2.99–3.13 Å, crystals 6, example PbLa2S4

* * *

## Mixtures of solids and their lowest-energy products at 0 K

PbS + 2 Cs ⟶ Pb + Cs2S   -63 ± 3 kcal/mol
ThI4 + Hg2I2: no products of lower energy found
3 HfSe2 + 4 Lu ⟶ 3 Hf + 2 Lu2Se3   -170 ± 11 kcal/mol
TlF + RuF3: no products of lower energy found
3 PbBr2 + 2 Nd ⟶ 3 Pb + 2 NdBr3   -212 ± 5 kcal/mol
Lu2S3 + Ni: no products of lower energy found
ZnS + Sn: no products of lower energy found
HoI3 + KI: no products of lower energy found

* * *

2 PbS2 + Sc2S3 = 2 S + PbS + PbSc2S4   -5 ± 9 kcal/mol
Ga2O3 + CeO2: no products of lower energy found